# Crystal structures (calculated, ±1.2 kcal/mol per atom)

### SrMg6Ni
Space group Amm2 (No. 38), 16 atoms in the conventional cell
Cell: a = 4.592 Å, b = 6.172 Å, c = 13.794 Å
Sr ×2; neighbours 12 Mg at 3.24–4.05 Å, 2 Ni at 3.35 Å, 2 Sr at 4.59 Å
Mg ×4; neighbours 1 Ni at 2.68 Å, 6 Mg at 2.89–3.12 Å, 2 Sr at 3.57 Å
Mg ×2; neighbours 6 Mg at 3.22–3.32 Å, 2 Ni at 3.30 Å, 4 Sr at 4.05 Å
Mg ×4; neighbours 2 Ni at 2.78 Å, 7 Mg at 2.89–3.26 Å, 1 Sr at 3.24 Å
Mg ×2; neighbours 8 Mg at 3.00–3.32 Å, 2 Sr at 3.29 Å
Ni ×2; neighbours 8 Mg at 2.68–3.30 Å, 2 Sr at 3.35 Å
Volume 195.5 Å³ per formula unit, formation energy 16 kcal/mol

---

### Li5Mn8B8O24
Space group P1 (No. 1), 45 atoms in the conventional cell
Cell: a = 5.230 Å, b = 9.025 Å, c = 11.091 Å, α = 67.03 °, β = 77.37 °, γ = 89.79 °
Li ×1; neighbours 4 O at 1.93–2.20 Å
Li ×1; neighbours 4 O at 1.84–2.17 Å
Li ×1; neighbours 4 O at 1.84–2.09 Å
Li ×1; neighbours 4 O at 1.89–2.14 Å
Li ×1; neighbours 4 O at 1.87–2.08 Å
Mn ×1; neighbours 5 O at 2.01–2.25 Å
Mn ×1; neighbours 5 O at 2.00–2.18 Å
Mn ×1; neighbours 5 O at 1.90–2.02 Å
Mn ×1; neighbours 5 O at 2.01–2.28 Å
Mn ×1; neighbours 5 O at 2.04–2.18 Å
Mn ×1; neighbours 5 O at 2.04–2.17 Å
Mn ×1; neighbours 5 O at 1.91–1.99 Å
Mn ×1; neighbours 5 O at 1.88–2.07 Å
B ×1; neighbours 3 O at 1.36–1.41 Å
B ×1; neighbours 3 O at 1.35–1.43 Å
B ×1; neighbours 3 O at 1.34–1.42 Å
B ×1; neighbours 3 O at 1.34–1.40 Å
B ×1; neighbours 3 O at 1.34–1.44 Å
B ×1; neighbours 3 O at 1.33–1.43 Å
B ×1; neighbours 3 O at 1.35–1.39 Å
B ×1; neighbours 3 O at 1.34–1.41 Å
O ×1; neighbours 1 B at 1.35 Å, 2 Li at 1.89–2.20 Å, 1 Mn at 2.04 Å
O ×1; neighbours 1 B at 1.35 Å, 1 Li at 1.92 Å, 1 Mn at 1.95 Å
O ×1; neighbours 1 B at 1.36 Å, 2 Mn at 2.05–2.12 Å
O ×1; neighbours 1 B at 1.36 Å, 2 Mn at 1.91–2.12 Å
O ×1; neighbours 1 B at 1.42 Å, 2 Mn at 1.91–2.02 Å
O ×1; neighbours 1 B at 1.34 Å, 1 Li at 1.91 Å, 1 Mn at 2.01 Å
O ×1; neighbours 1 B at 1.39 Å, 1 Li at 2.02 Å, 2 Mn at 2.06–2.10 Å
O ×1; neighbours 1 B at 1.34 Å, 1 Li at 1.87 Å, 1 Mn at 2.04 Å
O ×1; neighbours 1 B at 1.40 Å, 2 Mn at 2.00–2.25 Å, 1 Li at 2.09 Å
O ×1; neighbours 1 B at 1.43 Å, 2 Mn at 1.91–2.17 Å, 1 Li at 2.17 Å
O ×1; neighbours 1 B at 1.37 Å, 1 Li at 1.91 Å, 2 Mn at 2.16–2.28 Å
O ×1; neighbours 1 B at 1.44 Å, 2 Mn at 1.98–2.07 Å, 1 Li at 2.08 Å
O ×1; neighbours 1 B at 1.33 Å, 1 Li at 1.84 Å, 1 Mn at 2.00 Å
O ×1; neighbours 1 B at 1.34 Å, 1 Li at 1.92 Å, 1 Mn at 1.99 Å
O ×1; neighbours 1 B at 1.40 Å, 1 Li at 1.95 Å, 2 Mn at 2.12–2.16 Å
O ×1; neighbours 1 B at 1.39 Å, 2 Mn at 1.90–2.10 Å
O ×1; neighbours 1 B at 1.39 Å, 2 Mn at 1.94–2.14 Å
O ×1; neighbours 1 B at 1.36 Å, 2 Li at 1.93–2.14 Å, 1 Mn at 2.01 Å
O ×1; neighbours 1 B at 1.41 Å, 2 Mn at 1.88–2.09 Å
O ×1; neighbours 1 B at 1.34 Å, 1 Li at 1.84 Å, 1 Mn at 1.96 Å
O ×1; neighbours 1 B at 1.37 Å, 1 Li at 2.01 Å, 2 Mn at 2.10–2.18 Å
O ×1; neighbours 1 B at 1.43 Å, 2 Mn at 1.92–2.18 Å, 1 Li at 2.04 Å
O ×1; neighbours 1 B at 1.38 Å, 1 Li at 1.93 Å, 2 Mn at 2.13–2.21 Å
O ×1; neighbours 1 B at 1.41 Å, 1 Li at 1.93 Å, 2 Mn at 1.96–2.18 Å
Volume 468.4 Å³ per formula unit, formation energy -2485 kcal/mol